Crystal structures (calculated, from a machine-learned potential, ±3 kJ/mol per atom)

### Na2ZnHfP2SO12
Space group Cc (No. 9), 76 atoms in the conventional cell
Cell: a = 15.167 Å, b = 8.844 Å, c = 8.838 Å, β = 124.37 °
Na ×4 at 0.8115 0.0699 0.7364
Na ×4 at 0.7274 0.7394 0.4810
Hf ×4 at 0.9007 0.7511 0.9374
Zn ×4 at 0.6016 0.7488 0.0567
P ×4 at 0.0003 0.9570 0.7408
P ×4 at 0.6536 0.9002 0.7699
S ×4 at 0.8572 0.4029 0.7575
O ×4 at 0.5484 0.5677 0.8956
O ×4 at 0.4613 0.8711 0.9197
O ×4 at 0.6697 0.8597 0.9497
O ×4 at 0.9238 0.9555 0.0569
O ×4 at 0.0457 0.6652 0.1065
O ×4 at 0.8500 0.6426 0.0892
O ×4 at 0.5794 0.6391 0.2341
O ×4 at 0.6624 0.9307 0.2544
O ×4 at 0.7751 0.6757 0.2641
O ×4 at 0.9202 0.8527 0.7518
O ×4 at 0.8374 0.5685 0.7421
O ×4 at 0.7416 0.8231 0.7562
Volume 244.7 Å³ per formula unit, formation energy -4596 kJ/mol

---

### NaHf2Zr2P5SO24
Space group P1 (No. 1), 105 atoms in the conventional cell
Cell: a = 8.805 Å, b = 8.808 Å, c = 22.673 Å, α = 89.93 °, β = 89.95 °, γ = 60.10 °
Na: neighbours 6 O at 2.42–2.69 Å
Hf: neighbours 6 O at 1.97–2.20 Å
Zr: neighbours 6 O at 1.99–2.19 Å
P: neighbours 4 O at 1.50–1.55 Å
S: neighbours 4 O at 1.46 Å
O: neighbours 0 to 1 P at 1.50–1.55 Å, 0 to 1 Hf at 1.97–2.20 Å, 0 to 1 Zr at 1.99–2.19 Å, 0 to 1 S at 1.46 Å, 0 to 1 Na at 2.42–2.69 Å
Volume 508.1 Å³ per formula unit, formation energy -9918 kJ/mol

---

### Na3ScHf3P6O24
Space group P1 (No. 1), 111 atoms in the conventional cell
Cell: a = 8.791 Å, b = 8.827 Å, c = 22.373 Å, α = 90.17 °, β = 90.03 °, γ = 119.85 °
Na: neighbours 6 to 8 O at 2.34–2.98 Å
Hf: neighbours 6 O at 2.00–2.12 Å
Sc: neighbours 6 O at 2.00–2.17 Å
P: neighbours 4 O at 1.50–1.56 Å
O: neighbours 1 P at 1.50–1.56 Å, 0 to 1 Sc at 2.00–2.17 Å, 0 to 2 Na at 2.34–2.98 Å, 0 to 1 Hf at 2.00–2.12 Å
Volume 501.9 Å³ per formula unit, formation energy -10916 kJ/mol

---

### Na3ScHfSiP2O12
Space group Cc (No. 9), 240 atoms in the conventional cell
Cell: a = 15.567 Å, b = 8.968 Å, c = 22.044 Å, β = 90.21 °
Na ×4 at 0.0022 0.0083 0.4979
Na ×4 at 0.3343 0.0077 0.8303
Na ×4 at 0.1579 0.4613 0.1630
Na ×4 at 0.0015 0.6370 0.2464
Na ×4 at 0.3152 0.6791 0.2374
Na ×4 at 0.3308 0.6390 0.5730
Na ×4 at 0.1570 0.1991 0.5947
Na ×4 at 0.3511 0.6713 0.9218
Na ×4 at 0.1686 0.1406 0.9072
Hf ×4 at 0.0002 0.9975 0.6472
Hf ×4 at 0.3364 0.9953 0.9798
Hf ×4 at 0.1667 0.5001 0.3142
Sc ×4 at 0.0024 0.0031 0.3544
Sc ×4 at 0.3299 0.0052 0.6863
Sc ×4 at 0.1665 0.5008 0.0193
Si ×4 at 0.1494 0.8496 0.2516
Si ×4 at 0.3335 0.3047 0.5830
Si ×4 at 0.3172 0.3502 0.9183
P ×4 at 0.3531 0.3486 0.2543
P ×4 at 0.0011 0.2924 0.2499
P ×4 at 0.1848 0.8602 0.5789
P ×4 at 0.4807 0.8598 0.5893
P ×4 at 0.0184 0.3573 0.9127
P ×4 at 0.1654 0.7960 0.9225
O ×4 at 0.4020 0.3848 0.3122
O ×4 at 0.4935 0.6891 0.3036
O ×4 at 0.1008 0.9027 0.3116
O ×4 at 0.0906 0.1145 0.6915
O ×4 at 0.0066 0.8017 0.6914
O ×4 at 0.3991 0.5771 0.6995
O ×4 at 0.2454 0.8933 0.6314
O ×4 at 0.3261 0.1973 0.6412
O ×4 at 0.4421 0.9102 0.6488
O ×4 at 0.4192 0.0998 0.0365
O ×4 at 0.3391 0.7966 0.0216
O ×4 at 0.2259 0.0807 0.0199
O ×4 at 0.0749 0.4155 0.9630
O ×4 at 0.1609 0.7165 0.9832
O ×4 at 0.2692 0.4164 0.9773
O ×4 at 0.2547 0.6133 0.3596
O ×4 at 0.1675 0.3189 0.3708
O ×4 at 0.0552 0.5921 0.3510
O ×4 at 0.4088 0.5682 0.4150
O ×4 at 0.0919 0.0933 0.4169
O ×4 at 0.0135 0.8130 0.4165
O ×4 at 0.0993 0.9455 0.5850
O ×4 at 0.4161 0.4164 0.5840
O ×4 at 0.4859 0.6871 0.5878
O ×4 at 0.2454 0.0850 0.7483
O ×4 at 0.4218 0.1071 0.7482
O ×4 at 0.3492 0.8194 0.7476
O ×4 at 0.4258 0.9177 0.9164
O ×4 at 0.2508 0.8851 0.9172
O ×4 at 0.3216 0.1690 0.9198
O ×4 at 0.0704 0.5771 0.0821
O ×4 at 0.2482 0.5902 0.0846
O ×4 at 0.1706 0.3069 0.0762
O ×4 at 0.2627 0.4188 0.2549
O ×4 at 0.0815 0.3910 0.2519
O ×4 at 0.1572 0.6654 0.2501
Volume 256.4 Å³ per formula unit, formation energy -5875 kJ/mol

* * *

Crystal structures (±0.7 kcal/mol per atom)

Na3Hf2Si2PO12
Space group Cc (No. 9), 80 atoms in the conventional cell
Cell: a = 15.608 Å, b = 9.048 Å, c = 9.096 Å, β = 125.65 °
Na ×4 at 0.7558 0.7553 0.5103; neighbours 6 O at 2.37–2.59 Å
Na ×4 at 0.3227 0.9290 0.3897; neighbours 8 O at 2.39–2.96 Å
Na ×4 at 0.6828 0.9366 0.1108; neighbours 8 O at 2.36–3.04 Å
Hf ×4 at 0.1020 0.2505 0.6439; neighbours 6 O at 1.96–2.16 Å
Hf ×4 at 0.8962 0.7567 0.3520; neighbours 6 O at 2.02–2.19 Å
Si ×4 at 0.4985 0.0454 0.7485; neighbours 4 O at 1.61–1.63 Å
Si ×4 at 0.8478 0.0977 0.4611; neighbours 4 O at 1.62–1.63 Å
P ×4 at 0.6513 0.5981 0.0374; neighbours 4 O at 1.53 Å
O ×4 at 0.6686 0.6302 0.8918; neighbours 1 P at 1.53 Å, 1 Hf at 2.15 Å, 1 Na at 2.47 Å
O ×4 at 0.5747 0.9405 0.7248; neighbours 1 Si at 1.63 Å, 1 Hf at 2.01 Å, 2 Na at 2.68–2.88 Å
O ×4 at 0.4608 0.6653 0.5264; neighbours 1 Si at 1.62 Å, 1 Hf at 1.96 Å, 1 Na at 2.96 Å
O ×4 at 0.3303 0.3665 0.1159; neighbours 1 Si at 1.62 Å, 1 Hf at 2.02 Å, 1 Na at 2.36 Å
O ×4 at 0.4257 0.0607 0.2783; neighbours 1 Si at 1.63 Å, 1 Hf at 2.04 Å, 2 Na at 2.63–2.91 Å
O ×4 at 0.5444 0.3382 0.4777; neighbours 1 P at 1.53 Å, 1 Hf at 2.03 Å, 1 Na at 3.04 Å
O ×4 at 0.2603 0.3176 0.7728; neighbours 1 Si at 1.63 Å, 1 Hf at 2.12 Å, 3 Na at 2.41–2.55 Å
O ×4 at 0.5786 0.8551 0.4254; neighbours 1 Si at 1.62 Å, 1 Hf at 2.03 Å, 2 Na at 2.42–2.56 Å
O ×4 at 0.1600 0.0681 0.5723; neighbours 1 P at 1.53 Å, 1 Hf at 2.16 Å, 2 Na at 2.50–2.53 Å
O ×4 at 0.7348 0.6749 0.2172; neighbours 1 P at 1.54 Å, 1 Hf at 2.19 Å, 3 Na at 2.51–2.60 Å
O ×4 at 0.4181 0.1413 0.5691; neighbours 1 Si at 1.61 Å, 1 Hf at 2.08 Å, 2 Na at 2.39–2.49 Å
O ×4 at 0.8365 0.9217 0.4244; neighbours 1 Si at 1.62 Å, 1 Hf at 2.06 Å, 2 Na at 2.37–2.44 Å
Volume 260.9 Å³ per formula unit, formation energy -1435 kcal/mol

Na5Hf4Si3P3O24
Space group P1 (No. 1), 117 atoms in the conventional cell
Cell: a = 8.973 Å, b = 8.981 Å, c = 22.305 Å, α = 89.91 °, β = 89.88 °, γ = 60.03 °
Na: neighbours 6 to 8 O at 2.34–3.05 Å
Hf: neighbours 6 O at 1.96–2.20 Å
Si: neighbours 4 O at 1.60–1.64 Å
P: neighbours 4 O at 1.51–1.55 Å
O: neighbours 0 to 1 P at 1.51–1.55 Å, 1 Hf at 1.96–2.20 Å, 0 to 3 Na at 2.34–3.05 Å, 0 to 1 Si at 1.60–1.64 Å
Volume 519.0 Å³ per formula unit, formation energy -2786 kcal/mol